Crystal structures of BaNdO3 (calculated, from a machine-learned potential, ±0.8 kcal/mol)

1) Pm-3m, 84.2 Å³ per formula unit, relative energy 4.0 kcal/mol; a = 4.384 Å
   Ba (0.500, 0.500, 0.500): 12 O at 3.10 Å
   Nd (0.000, 0.000, 0.000): 6 O at 2.19 Å
   O (0.500, 0.000, 0.000): 2 Nd at 2.19 Å, 4 Ba at 3.10 Å
2) R-3c, 82.8 Å³ per formula unit, relative energy 0.0 kcal/mol; a = 6.200 Å, c = 14.927 Å
   Ba (0.667, 0.333, 0.083): 12 O at 2.69–3.51 Å
   Nd (0.333, 0.667, 0.667): 6 O at 2.22 Å
   O (0.899, 0.232, 0.917): 2 Nd at 2.22 Å, 4 Ba at 2.69–3.51 Å


Crystal structures of BaNdZr2O6 (±7 meV/atom)

1) P4/mmm, 142.6 Å³ per formula unit, relative energy 0 meV/atom
   Ba: 12 O at 2.80–3.25 Å
   Nd: 12 O at 2.62–3.13 Å
   Zr: 6 O at 2.08–2.11 Å
   O: 2 Zr at 2.08–2.11 Å, 1 to 3 Ba at 2.80–3.25 Å, 1 to 3 Nd at 2.62–3.13 Å
2) Pm-3m, 143.4 Å³ per formula unit, relative energy 5 meV/atom
   Ba: 12 O at 2.94–2.98 Å
   Nd: 12 O at 2.89–2.94 Å
   Zr: 6 O at 2.06–2.09 Å
   O: 2 Zr at 2.06–2.09 Å, 1 to 3 Nd at 2.89–2.94 Å, 1 to 3 Ba at 2.94–2.98 Å
3) P4/mmm, 143.4 Å³ per formula unit, relative energy 3 meV/atom
   Ba: 12 O at 2.94–2.98 Å
   Nd: 12 O at 2.90–2.94 Å
   Zr: 6 O at 2.05–2.10 Å
   O: 2 Zr at 2.05–2.10 Å, 0 to 4 Nd at 2.90–2.94 Å, 0 to 4 Ba at 2.94–2.98 Å
4) Cmmm, 142.5 Å³ per formula unit, relative energy 0 meV/atom
   Ba: 12 O at 2.76–3.17 Å
   Nd: 12 O at 2.71–3.14 Å
   Zr: 6 O at 2.08–2.10 Å
   O: 2 Zr at 2.08–2.10 Å, 2 Ba at 2.76–3.17 Å, 2 Nd at 2.71–3.14 Å


Crystal structures of BaNi4O8 (±8 kJ/mol)

a) P-31m, 175.0 Å³ per formula unit, relative energy 557.3 kJ/mol; a = 5.304 Å, c = 7.181 Å
   Ba (0.000, 0.000, 0.000): 12 O at 2.89–3.06 Å
   Ni (0.333, 0.667, 0.747): 4 O at 1.78–1.81 Å
   O (0.346, 0.346, 0.689): 2 Ni at 1.78 Å, 1 Ba at 2.89 Å
   O (0.333, 0.667, 0.000): 2 Ni at 1.81 Å, 3 Ba at 3.06 Å

b) R-3m, 175.8 Å³ per formula unit, relative energy 0.0 kJ/mol; a = 5.672 Å, c = 18.927 Å
   Ba (0.333, 0.667, 0.167): 6 O at 2.67 Å
   Ni (0.500, 0.500, 0.000): 6 O at 1.88–1.90 Å
   Ni (0.667, 0.333, 0.333): 6 O at 1.99 Å
   O (0.000, 0.000, 0.282): 3 Ni at 1.90 Å
   O (0.491, 0.509, 0.281): 3 Ni at 1.88–1.99 Å, 1 Ba at 2.67 Å


Crystal structures of BaNiTm2O5 (±7 meV/atom)

A) Immm, 118.9 Å³ per formula unit, relative energy 21 meV/atom; a = 3.743 Å, b = 5.680 Å, c = 11.183 Å
   Ba (0.000, 0.500, 0.000): 10 O at 2.84–2.92 Å
   Tm (0.500, 0.500, 0.297): 7 O at 2.21–2.39 Å
   Ni (0.500, 0.000, 0.000): 6 O at 1.87–2.16 Å
   O (0.500, 0.500, 0.500): 2 Ni at 1.87 Å, 2 Tm at 2.27 Å, 2 Ba at 2.84 Å
   O (0.500, 0.760, 0.150): 1 Ni at 2.16 Å, 3 Tm at 2.21–2.39 Å, 2 Ba at 2.92 Å
B) Pnma, 118.4 Å³ per formula unit, relative energy 0 meV/atom; a = 12.136 Å, b = 5.631 Å, c = 6.930 Å
   Ba (0.404, 0.750, 0.922): 11 O at 2.66–3.19 Å
   Tm (0.792, 0.750, 0.124): 7 O at 2.28–2.33 Å
   Tm (0.574, 0.750, 0.401): 7 O at 2.26–2.33 Å
   Ni (0.156, 0.750, 0.695): 5 O at 1.98–2.06 Å
   O (0.936, 0.497, 0.170): 1 Ni at 2.01 Å, 3 Tm at 2.26–2.33 Å, 2 Ba at 2.96–3.19 Å
   O (0.725, 1.000, 0.366): 1 Ni at 2.06 Å, 3 Tm at 2.29–2.33 Å, 2 Ba at 2.90–2.97 Å
   O (0.604, 0.750, 0.077): 1 Ni at 1.98 Å, 2 Tm at 2.27–2.30 Å, 3 Ba at 2.66–2.82 Å


Crystal structures of BaOsO9

A) Pnma, 162.0 Å³ per formula unit, relative energy 0 meV/atom
   Ba: 11 O at 2.68–3.08 Å
   Os: 6 O at 1.69–2.46 Å
   O: 2 O at 1.34 Å, 2 Ba at 3.08 Å
   O: 1 Os at 1.75 Å, 1 Ba at 2.68 Å
   O: 1 O at 1.45 Å, 1 Os at 2.05 Å, 1 Ba at 2.86 Å
   O: 1 Os at 1.69 Å, 1 Ba at 2.90 Å
   O: 1 O at 1.34 Å, 2 Ba at 2.77–2.79 Å
   O: 2 O at 1.45 Å, 1 Os at 2.46 Å
B) Pnma, 167.7 Å³ per formula unit, relative energy 67 meV/atom
   Ba: 11 O at 2.67–3.07 Å
   Os: 6 O at 1.74–2.01 Å
   O: 2 O at 1.26 Å
   O: 1 Os at 1.74 Å, 1 Ba at 2.79 Å
   O: 1 Os at 2.01 Å, 2 Ba at 2.92 Å
   O: 1 Os at 1.78 Å, 2 Ba at 2.69 Å
   O: 1 O at 1.26 Å, 1 Ba at 3.07 Å
   O: 1 Os at 1.84 Å, 1 Ba at 2.67 Å


Crystal structures of BaP2O6 (±6 kJ/mol)

a) P2_12_12_1, 123.5 Å³ per formula unit, relative energy 2.3 kJ/mol; a = 4.477 Å, b = 8.288 Å, c = 13.313 Å
   Ba: 12 O at 2.75–3.61 Å
   P: 4 O at 1.48–1.63 Å
   O: 1 to 2 P at 1.48–1.63 Å, 1 to 3 Ba at 2.75–3.61 Å
b) P2_1/c, 123.6 Å³ per formula unit, relative energy 0.0 kJ/mol; a = 7.459 Å, b = 6.889 Å, c = 11.704 Å, β = 124.7 °
   Ba: 10 O at 2.67–3.32 Å
   P: 4 O at 1.48–1.63 Å
   O: 1 to 2 P at 1.48–1.63 Å, 1 to 2 Ba at 2.67–3.32 Å